# Crystal structure (computed, machine-learned potential, ±3 kJ/mol per atom)

### ScVO4
Space group I4_1/amd (No. 141), 24 atoms in the conventional cell, origin choice 2
Cell: a = 6.769 Å, c = 6.099 Å
Sc ×4 at 0.5000 0.2500 0.6250; neighbours 8 O at 2.12–2.35 Å
V ×4 at 0.0000 0.2500 0.3750; neighbours 4 O at 1.70 Å
O ×16 at 0.0000 0.4428 0.1955; neighbours 1 V at 1.70 Å, 2 Sc at 2.12–2.35 Å
Volume 69.9 Å³ per formula unit, formation energy -1784 kJ/mol
Same arrangement of atoms: SmAsO4, TiSiO4, ScPO4, HfSiO4

* * *

# Polymorphs of Sc2V2O7 (±7 kJ/mol)

a) C2/m, 139.0 Å³ per formula unit, relative energy 0.0 kJ/mol
   Sc: 6 O at 2.05–2.15 Å
   V: 5 O at 1.75–2.17 Å
   O: 1 V at 1.80 Å, 2 Sc at 2.05–2.14 Å
   O: 2 V at 1.86–2.17 Å, 2 Sc at 2.15 Å
   O: 2 V at 1.75 Å

b) Fd-3m, 112.7 Å³ per formula unit, relative energy 29.8 kJ/mol
   Sc: 8 O at 2.09–2.32 Å
   V: 6 O at 1.90 Å
   O: 2 V at 1.90 Å, 2 Sc at 2.32 Å
   O: 4 Sc at 2.09 Å

* * *

# Polymorphs of KScW2O8 (±8 kJ/mol)

A) P-3m1, 205.9 Å³ per formula unit, energy above the lowest 58.3 kJ/mol; a = 5.795 Å, c = 7.078 Å
   K (0.000, 0.000, 0.500): 12 O at 2.81–3.35 Å
   Sc (0.000, 0.000, 0.000): 6 O at 2.08 Å
   W (0.333, 0.667, 0.741): 4 O at 1.74–1.79 Å
   O (0.164, 0.836, 0.821): 1 W at 1.79 Å, 1 Sc at 2.08 Å, 1 K at 2.81 Å
   O (0.333, 0.667, 0.496): 1 W at 1.74 Å, 3 K at 3.35 Å

B) C2/c, 146.1 Å³ per formula unit, energy above the lowest 0.0 kJ/mol; a = 10.586 Å, b = 9.940 Å, c = 7.346 Å, β = 130.9 °
   K (0.500, 0.700, 0.750): 12 O at 2.69–3.35 Å
   Sc (0.500, 0.274, 0.750): 8 O at 2.11–2.82 Å
   W (0.300, 0.000, 0.768): 6 O at 1.79–2.20 Å
   O (0.309, 0.922, 0.555): 2 W at 1.79–2.20 Å, 2 K at 2.69–2.75 Å
   O (0.795, 0.156, 0.892): 1 W at 1.80 Å, 2 Sc at 2.16–2.82 Å, 1 K at 2.99 Å
   O (0.516, 0.114, 0.956): 2 W at 2.00–2.07 Å, 1 Sc at 2.12 Å, 1 K at 2.93 Å
   O (0.129, 0.906, 0.696): 1 W at 1.79 Å, 1 Sc at 2.11 Å, 2 K at 2.80–3.35 Å

* * *

# Polymorphs of Sc2W5Se3O12 (±7 meV/atom)

A) P1, 350.2 Å³ per formula unit, energy above the lowest 0 meV/atom; a = 8.743 Å, b = 9.303 Å, c = 10.092 Å, α = 75.7 °, β = 77.7 °, γ = 62.4 °
   Sc: 4 to 7 O at 2.01–2.55 Å, 0 to 1 Se at 2.75 Å
   W: 2 to 4 O at 1.77–2.54 Å, 1 to 4 W at 2.41–2.88 Å, 0 to 1 Se at 2.27–3.03 Å
   Se: 0 to 3 O at 1.66–1.78 Å, 0 to 3 W at 2.27–3.03 Å, 0 to 1 Sc at 2.75 Å
   O: 0 to 1 Se at 1.66–1.78 Å, 0 to 2 Sc at 2.01–2.55 Å, 0 to 3 W at 1.77–2.54 Å
B) P1, 325.2 Å³ per formula unit, energy above the lowest 59 meV/atom; a = 8.258 Å, b = 9.244 Å, c = 9.557 Å, α = 69.7 °, β = 88.1 °, γ = 72.5 °
   Sc: 5 to 6 O at 2.01–2.42 Å, 0 to 1 Se at 2.96 Å
   W: 2 to 3 O at 1.79–2.73 Å, 0 to 1 Se at 2.35–2.66 Å, 1 to 5 W at 2.38–2.86 Å
   Se: 0 to 3 O at 1.66–1.82 Å, 0 to 2 W at 2.35–2.66 Å, 0 to 1 Sc at 2.96 Å
   O: 0 to 1 Se at 1.66–1.82 Å, 0 to 2 Sc at 2.01–2.42 Å, 0 to 3 W at 1.79–2.73 Å

* * *

# Crystal structures (±0.05 eV per atom)

### Na14Y4Sc4Si7S5O48
Space group P1 (No. 1), 246 atoms in the conventional cell
Cell: a = 9.164 Å, b = 15.726 Å, c = 22.020 Å, α = 90.69 °, β = 90.32 °, γ = 90.15 °
Na: neighbours 6 to 9 O at 2.18–3.05 Å
Y: neighbours 6 to 8 O at 2.10–3.16 Å
Sc: neighbours 6 O at 1.96–2.35 Å
Si: neighbours 4 O at 1.60–1.67 Å
S: neighbours 4 O at 1.45–1.48 Å
O: neighbours 0 to 1 Si at 1.60–1.67 Å, 0 to 1 Sc at 1.96–2.35 Å, 0 to 4 Na at 2.18–3.05 Å, 0 to 2 Y at 2.10–3.16 Å, 0 to 1 S at 1.45–1.48 Å
Volume 1057.7 Å³ per formula unit, formation energy -228.76 eV per formula unit

### TiSnO3
Space group R-3 (No. 148), 30 atoms in the conventional cell
Cell: a = 5.054 Å, c = 20.552 Å
Ti ×6 at 0.0000 0.0000 0.6707
Sn ×6 at 0.0000 0.0000 0.8934
O ×18 at 0.6451 0.0012 0.9481
Volume 75.8 Å³ per formula unit, formation energy -12.73 eV per formula unit

### Na2Cd11
Space group Pm-3 (No. 200), 39 atoms in the conventional cell
Cell: a = 9.533 Å
Na ×6 at 0.5000 0.1986 0.0000
Cd ×1 at 0.0000 0.0000 0.0000
Cd ×12 at 0.7330 0.0000 0.1562
Cd ×6 at 0.5000 0.2683 0.5000
Cd ×6 at 0.0000 0.3404 0.5000
Cd ×8 at 0.7185 0.2815 0.2815
Volume 288.8 Å³ per formula unit, formation energy -0.92 eV per formula unit

### Bi2Sn4Se7
Space group C2/m (No. 12), 26 atoms in the conventional cell
Cell: a = 13.238 Å, b = 5.903 Å, c = 9.340 Å, β = 98.53 °
Sn ×4 at 0.0745 0.5000 0.2313
Sn ×4 at 0.3606 0.5000 0.0612
Bi ×4 at 0.2892 0.0000 0.3556
Se ×4 at 0.2837 0.5000 0.3621
Se ×4 at 0.0751 0.0000 0.2118
Se ×4 at 0.3552 0.0000 0.0669
Se ×2 at 0.0000 0.5000 0.5000
Volume 360.9 Å³ per formula unit, formation energy -4.82 eV per formula unit